Crystal structure (calculated, ±0.03 eV per atom)

### LiCo2O4
Space group P4_322 (No. 95), 28 atoms in the conventional cell
Cell: a = 5.668 Å, c = 7.977 Å
Li ×4 at 0.5000 0.7423 0.0000
Co ×4 at 0.7458 0.0000 0.2500
Co ×4 at 0.7499 0.7499 0.6250
O ×8 at 0.5193 0.7675 0.2569
O ×8 at 0.7663 0.9852 0.0150
Volume 64.1 Å³ per formula unit, formation energy -9.29 eV per formula unit